Crystal structure (computed, ±5 kJ/mol per atom)

### LiCuAu2
Space group I4/mmm (No. 139), 8 atoms in the conventional cell
Cell: a = 3.963 Å, c = 7.255 Å
Li ×2 at 0.0000 0.0000 0.0000; neighbours 8 Au at 2.69 Å, 4 Cu at 2.80 Å
Cu ×2 at 0.0000 0.0000 0.5000; neighbours 8 Au at 2.69 Å, 4 Li at 2.80 Å
Au ×4 at 0.5000 0.0000 0.2500; neighbours 4 Cu at 2.69 Å, 4 Li at 2.69 Å, 4 Au at 2.80 Å
Volume 57.0 Å³ per formula unit, formation energy -105 kJ/mol
Same arrangement of atoms: LiAg2Sb, Pd2PtCd, MnPt2Zn, ScAu2Pb